Relaxed crystal structures (calculated, from a machine-learned potential, ±0.05 eV/atom)

### Cs2NaCrF6
Space group R-3m (No. 166), 60 atoms in the conventional cell
Cell: a = 6.185 Å, c = 30.073 Å
Cs ×6 at 0.0000 0.0000 0.2818; neighbours 12 F at 3.09–3.31 Å
Cs ×6 at 0.0000 0.0000 0.1278; neighbours 12 F at 3.09–3.17 Å
Na ×6 at 0.3333 0.6667 0.2637; neighbours 6 F at 2.23–2.34 Å
Cr ×3 at 0.0000 0.0000 0.0000; neighbours 6 F at 1.92 Å
Cr ×3 at 0.3333 0.6667 0.1667; neighbours 6 F at 1.91 Å
F ×18 at 0.5195 0.0390 0.2971; neighbours 1 Cr at 1.92 Å, 1 Na at 2.23 Å, 4 Cs at 3.13–3.31 Å
F ×18 at 0.4759 0.9517 0.1285; neighbours 1 Cr at 1.91 Å, 1 Na at 2.34 Å, 4 Cs at 3.09–3.10 Å
Volume 166.0 Å³ per formula unit, formation energy -3.122 eV/atom
Same arrangement of atoms: K2LiAlH6, Cs2NaVF6, Cs2NaCoF6, Rb2LiGaF6

### CsCrO3F
Space group Cc (No. 9), 24 atoms in the conventional cell
Cell: a = 8.150 Å, b = 7.768 Å, c = 8.187 Å, β = 119.65 °
Cs ×4 at 0.0017 0.3473 0.2486; neighbours 3 F at 3.04–3.18 Å, 9 O at 3.07–3.78 Å
Cr ×4 at 0.4968 0.3495 0.2530; neighbours 3 O at 1.61 Å, 1 F at 1.79 Å
O ×4 at 0.3382 0.5319 0.5903; neighbours 1 Cr at 1.61 Å, 3 Cs at 3.13–3.69 Å
O ×4 at 0.4026 0.7746 0.8418; neighbours 1 Cr at 1.61 Å, 3 Cs at 3.07–3.24 Å
O ×4 at 0.6579 0.4689 0.4124; neighbours 1 Cr at 1.61 Å, 3 Cs at 3.14–3.78 Å
F ×4 at 0.6030 0.2152 0.1538; neighbours 1 Cr at 1.79 Å, 3 Cs at 3.04–3.18 Å
Volume 112.6 Å³ per formula unit, formation energy -2.122 eV/atom

### Cs2TlCrF6
Space group Fm-3m (No. 225), 40 atoms in the conventional cell
Cell: a = 9.106 Å
Cs ×8 at 0.7500 0.7500 0.7500; neighbours 12 F at 3.24 Å
Tl ×4 at 0.0000 0.0000 0.5000; neighbours 6 F at 2.64 Å
Cr ×4 at 0.5000 0.0000 0.5000; neighbours 6 F at 1.91 Å
F ×24 at 0.7097 0.0000 0.5000; neighbours 1 Cr at 1.91 Å, 1 Tl at 2.64 Å, 4 Cs at 3.24 Å
Volume 188.8 Å³ per formula unit, formation energy -2.844 eV/atom

### CsCrH24S2O20
Space group Pa-3 (No. 205), 192 atoms in the conventional cell
Cell: a = 12.304 Å
Cs ×4 at 0.0000 0.0000 0.5000; neighbours 12 O at 3.30–3.46 Å
Cr ×4 at 0.0000 0.0000 0.0000; neighbours 6 O at 1.96 Å
H ×24 at 0.0222 0.2931 0.4364; neighbours 1 O at 1.00 Å
H ×24 at 0.0227 0.7034 0.4393; neighbours 1 O at 0.98 Å
H ×24 at 0.0097 0.2310 0.2789; neighbours 1 O at 0.98 Å
H ×24 at 0.1276 0.2217 0.3181; neighbours 1 O at 0.97 Å
S ×8 at 0.1720 0.6720 0.8280; neighbours 4 O at 1.47 Å
O ×24 at 0.0006 0.8408 0.0021; neighbours 2 H at 0.98 Å, 1 Cr at 1.96 Å
O ×24 at 0.0531 0.2101 0.3419; neighbours 2 H at 0.97 Å, 1 Cs at 3.30 Å
O ×24 at 0.0622 0.7806 0.3359; neighbours 1 S at 1.47 Å, 1 Cs at 3.46 Å
O ×8 at 0.2414 0.7586 0.2586; neighbours 1 S at 1.48 Å
Volume 465.6 Å³ per formula unit, formation energy -1.331 eV/atom
Same arrangement of atoms: CsFeH24S2O20, CsVH24S2O20, CsRuH24S2O20, KVH24S2O20

### CsCrI3
Space group C2/c (No. 15), 20 atoms in the conventional cell
Cell: a = 7.868 Å, b = 14.354 Å, c = 6.823 Å, β = 93.27 °
Cs ×4 at 0.0000 0.3197 0.2500; neighbours 12 I at 3.93–4.45 Å
Cr ×4 at 0.5000 0.5000 0.0000; neighbours 6 I at 2.75–3.09 Å
I ×8 at 0.2444 0.0706 0.2682; neighbours 2 Cr at 2.75–2.77 Å, 4 Cs at 4.06–4.45 Å
I ×4 at 0.0000 0.1798 0.7500; neighbours 2 Cr at 3.09 Å, 4 Cs at 3.93–3.96 Å
Volume 192.3 Å³ per formula unit, formation energy -1.085 eV/atom

### CsCrI3
Space group C2/c (No. 15), 20 atoms in the conventional cell
Cell: a = 8.098 Å, b = 13.749 Å, c = 6.908 Å, β = 90.12 °
Cs ×4 at 0.5000 0.8366 0.2500; neighbours 12 I at 3.93–4.36 Å
Cr ×4 at 0.0000 0.0000 0.0000; neighbours 6 I at 2.76–3.08 Å
I ×4 at 0.5000 0.6585 0.7500; neighbours 2 Cr at 2.78 Å, 4 Cs at 4.05–4.23 Å
I ×8 at 0.2499 0.0861 0.2122; neighbours 2 Cr at 2.76–3.08 Å, 4 Cs at 3.93–4.36 Å
Volume 192.3 Å³ per formula unit, formation energy -1.091 eV/atom

### CsCrI2
Space group C2/c (No. 15), 16 atoms in the conventional cell
Cell: a = 8.563 Å, b = 13.037 Å, c = 6.163 Å, β = 97.67 °
Cs ×4 at 0.5000 0.1404 0.2500; neighbours 8 I at 3.79–3.99 Å
Cr ×4 at 0.0000 0.0000 0.0000; neighbours 4 I at 2.71–3.27 Å
I ×8 at 0.2397 0.1141 0.7060; neighbours 2 Cr at 2.71–3.27 Å, 4 Cs at 3.79–3.99 Å
Volume 170.5 Å³ per formula unit, formation energy -0.832 eV/atom

### CsCrI3
Space group Pbcn (No. 60), 20 atoms in the conventional cell
Cell: a = 8.090 Å, b = 13.750 Å, c = 6.913 Å
Cs ×4 at 0.5000 0.6638 0.2500; neighbours 12 I at 3.93–4.37 Å
Cr ×4 at 0.5000 0.0000 0.0000; neighbours 6 I at 2.76–3.08 Å
I ×8 at 0.2500 0.0860 0.7887; neighbours 2 Cr at 2.76–3.08 Å, 4 Cs at 3.93–4.37 Å
I ×4 at 0.5000 0.1584 0.2500; neighbours 2 Cr at 2.78 Å, 4 Cs at 4.05–4.23 Å
Volume 192.2 Å³ per formula unit, formation energy -1.092 eV/atom